# Crystal structures (computed, ±5 kJ/mol per atom)

SrO10
Space group P-42_1m (No. 113), 22 atoms in the conventional cell
Cell: a = 7.908 Å, c = 5.755 Å
Sr ×2 at 0.5000 0.5000 0.5000; neighbours 8 O at 2.40–2.92 Å
O ×2 at 0.5000 0.0000 0.1374; neighbours 1 O at 1.21 Å
O ×2 at 0.5000 0.0000 0.3470; neighbours 1 O at 1.21 Å
O ×8 at 0.7062 0.3220 0.3174; neighbours 1 O at 1.29 Å, 1 Sr at 2.40 Å
O ×8 at 0.2882 0.3194 0.1654; neighbours 1 O at 1.20 Å, 1 Sr at 2.92 Å
Volume 179.9 Å³ per formula unit, formation energy -426 kJ/mol

NdCd11
Space group Pm-3m (No. 221), 36 atoms in the conventional cell
Cell: a = 9.237 Å
Nd ×3 at 0.0000 0.0000 0.5000; neighbours 20 Cd at 3.47–3.77 Å
Cd ×1 at 0.5000 0.5000 0.5000; neighbours 12 Cd at 3.06 Å
Cd ×8 at 0.1572 0.1572 0.8428; neighbours 9 Cd at 2.85–3.47 Å, 3 Nd at 3.77 Å
Cd ×12 at 0.3451 0.3451 0.0000; neighbours 8 Cd at 2.85–2.93 Å, 2 Nd at 3.49 Å
Cd ×12 at 0.2659 0.2659 0.5000; neighbours 11 Cd at 2.93–3.47 Å, 1 Nd at 3.47 Å
Volume 262.7 Å³ per formula unit, formation energy -199 kJ/mol
Same arrangement of atoms: PuCd11, LaCd11, CeCd11, SmCd11

Li5Cr3FeO8
Space group R-3m (No. 166), 51 atoms in the conventional cell
Cell: a = 5.868 Å, c = 14.731 Å
Li ×6 at 0.6667 0.3333 0.3991; neighbours 3 O at 1.78 Å
Li ×9 at 0.0000 0.5000 0.5000; neighbours 6 O at 2.16–2.18 Å
Cr ×9 at 0.8333 0.1667 0.6667; neighbours 6 O at 2.01–2.03 Å
Fe ×3 at 0.0000 0.0000 0.5000; neighbours 6 O at 2.09 Å
O ×6 at 0.6667 0.3333 0.5909; neighbours 3 Cr at 2.03 Å, 3 Li at 2.16 Å
O ×18 at 0.8412 0.1588 0.4104; neighbours 3 Li at 1.78–2.18 Å, 2 Cr at 2.01 Å, 1 Fe at 2.09 Å
Volume 146.4 Å³ per formula unit, formation energy -3541 kJ/mol
Same arrangement of atoms: Li5Cr3VO8, Li5MnCr3O8